Crystal structures (calculated, ±0.07 eV/atom)

K2Fe2SeS3
Space group P1 (No. 1), 8 atoms in the conventional cell
Cell: a = 5.475 Å, b = 6.645 Å, c = 6.652 Å, α = 115.43 °, β = 101.90 °, γ = 103.01 °
K ×1; neighbours 6 S at 3.28–3.57 Å, 2 Se at 3.35–3.47 Å
K ×1; neighbours 6 S at 3.24–3.50 Å, 2 Se at 3.33–3.47 Å
Fe ×1; neighbours 3 S at 2.23 Å, 1 Se at 2.38 Å
Fe ×1; neighbours 3 S at 2.23 Å, 1 Se at 2.36 Å
Se ×1; neighbours 2 Fe at 2.36 Å, 4 K at 3.33–3.47 Å
S ×1; neighbours 2 Fe at 2.23 Å, 4 K at 3.24–3.43 Å
S ×1; neighbours 2 Fe at 2.23 Å, 4 K at 3.28–3.57 Å
S ×1; neighbours 2 Fe at 2.24 Å, 4 K at 3.31–3.50 Å
Volume 199.9 Å³ per formula unit, formation energy -0.915 eV/atom

MgCr2Ti4O10
Space group P1 (No. 1), 17 atoms in the conventional cell
Cell: a = 5.118 Å, b = 5.772 Å, c = 7.312 Å, α = 107.53 °, β = 90.76 °, γ = 115.97 °
Mg ×1; neighbours 6 O at 2.00–2.23 Å
Ti ×1; neighbours 6 O at 1.98–2.07 Å, 1 Ti at 2.69 Å
Ti ×1; neighbours 6 O at 1.85–2.20 Å, 1 Ti at 2.69 Å
Ti ×1; neighbours 6 O at 1.81–2.21 Å
Ti ×1; neighbours 6 O at 1.86–2.35 Å
Cr ×1; neighbours 6 O at 2.01–2.54 Å
Cr ×1; neighbours 6 O at 2.02–2.44 Å
O ×1; neighbours 2 Cr at 2.01 Å, 2 Ti at 2.04–2.08 Å
O ×1; neighbours 2 Ti at 2.02–2.17 Å, 1 Mg at 2.04 Å, 2 Cr at 2.12–2.21 Å
O ×1; neighbours 3 Ti at 1.91–2.21 Å, 1 Cr at 2.06 Å
O ×1; neighbours 1 Cr at 2.06 Å, 3 Ti at 2.06–2.35 Å, 1 Mg at 2.23 Å
O ×1; neighbours 3 Ti at 1.92–2.19 Å, 1 Cr at 2.04 Å
O ×1; neighbours 1 Mg at 2.05 Å, 3 Ti at 2.07–2.20 Å, 1 Cr at 2.17 Å
O ×1; neighbours 2 Ti at 1.86 Å, 1 Cr at 2.24 Å
O ×1; neighbours 2 Ti at 1.81–2.06 Å, 1 Mg at 2.00 Å, 1 Cr at 2.54 Å
O ×1; neighbours 2 Ti at 1.85–2.01 Å, 1 Mg at 2.02 Å, 1 Cr at 2.44 Å
O ×1; neighbours 2 Ti at 1.85–2.02 Å, 1 Mg at 2.04 Å, 1 Cr at 2.18 Å
Volume 182.5 Å³ per formula unit, formation energy -2.779 eV/atom

UWC2
Space group Pnma (No. 62), 16 atoms in the conventional cell
Cell: a = 5.284 Å, b = 3.898 Å, c = 10.661 Å
U ×4; neighbours 6 C at 2.30–2.75 Å, 7 W at 2.92–3.44 Å, 6 U at 3.63–3.90 Å
W ×4; neighbours 5 C at 2.03–2.31 Å, 7 U at 2.92–3.44 Å, 4 W at 3.12–3.90 Å
C ×4; neighbours 1 C at 1.62 Å, 2 W at 2.03 Å, 3 U at 2.30–2.75 Å
C ×4; neighbours 1 C at 1.62 Å, 3 W at 2.11–2.31 Å, 3 U at 2.42–2.58 Å
Volume 54.9 Å³ per formula unit, formation energy 0.125 eV/atom

CH4N4O2
Space group P-1 (No. 2), 44 atoms in the conventional cell
Cell: a = 4.196 Å, b = 9.233 Å, c = 10.514 Å, α = 85.66 °, β = 82.82 °, γ = 82.05 °
H ×2; neighbours 1 N at 1.01 Å
H ×2; neighbours 1 N at 1.01 Å
H ×2; neighbours 1 N at 1.01 Å
H ×2; neighbours 1 N at 1.01 Å
H ×2; neighbours 1 N at 1.01 Å
H ×2; neighbours 1 N at 1.01 Å
H ×2; neighbours 1 N at 1.01 Å
H ×2; neighbours 1 N at 1.02 Å
C ×2; neighbours 3 N at 1.33 Å
C ×2; neighbours 3 N at 1.33 Å
N ×2; neighbours 2 O at 1.23 Å, 1 N at 1.37 Å
N ×2; neighbours 2 H at 1.01 Å, 1 C at 1.33 Å
N ×2; neighbours 2 H at 1.01 Å, 1 C at 1.33 Å
N ×2; neighbours 2 C at 1.34 Å
N ×2; neighbours 2 H at 1.01 Å, 1 C at 1.34 Å
N ×2; neighbours 2 H at 1.01 Å, 1 C at 1.33 Å
N ×2; neighbours 2 N at 1.35–1.37 Å
N ×2; neighbours 2 O at 1.23–1.25 Å, 1 N at 1.35 Å
O ×2; neighbours 1 N at 1.23 Å
O ×2; neighbours 1 N at 1.24 Å
O ×2; neighbours 1 N at 1.23 Å
O ×2; neighbours 1 N at 1.25 Å
Volume 99.9 Å³ per formula unit, formation energy -0.144 eV/atom

C2H8N6O7
Space group C2/c (No. 15), 92 atoms in the conventional cell
Cell: a = 8.064 Å, b = 14.262 Å, c = 7.485 Å, β = 99.16 °
H ×8; neighbours 1 N at 1.01 Å
H ×8; neighbours 1 N at 1.01 Å
H ×8; neighbours 1 N at 1.01 Å
H ×8; neighbours 1 O at 0.96 Å
C ×4; neighbours 3 N at 1.37–1.46 Å
C ×4; neighbours 3 N at 1.33 Å
N ×4; neighbours 2 O at 1.22 Å, 1 C at 1.46 Å
N ×8; neighbours 2 O at 1.24 Å, 1 C at 1.37 Å
N ×4; neighbours 2 H at 1.01 Å, 1 C at 1.33 Å
N ×8; neighbours 2 H at 1.01 Å, 1 C at 1.33 Å
O ×8; neighbours 1 N at 1.22 Å
O ×8; neighbours 1 N at 1.25 Å
O ×8; neighbours 1 N at 1.24 Å
O ×4; neighbours 2 H at 0.96 Å
Volume 212.5 Å³ per formula unit, formation energy -0.308 eV/atom

Sr6MgW4O18
Space group P1 (No. 1), 29 atoms in the conventional cell
Cell: a = 6.904 Å, b = 6.936 Å, c = 8.814 Å, α = 80.01 °, β = 78.65 °, γ = 86.65 °
Sr ×1; neighbours 7 O at 2.37–2.70 Å
Sr ×1; neighbours 9 O at 2.46–3.22 Å
Sr ×1; neighbours 9 O at 2.44–3.12 Å
Sr ×1; neighbours 8 O at 2.33–3.04 Å
Sr ×1; neighbours 10 O at 2.39–3.28 Å
Sr ×1; neighbours 9 O at 2.43–2.99 Å
Mg ×1; neighbours 6 O at 1.99–2.26 Å
W ×1; neighbours 6 O at 1.80–2.17 Å
W ×1; neighbours 6 O at 1.87–2.18 Å, 1 W at 2.57 Å
W ×1; neighbours 6 O at 1.82–2.13 Å, 1 W at 2.57 Å
W ×1; neighbours 6 O at 1.77–2.20 Å
O ×1; neighbours 1 W at 1.82 Å, 3 Sr at 2.62–2.79 Å
O ×1; neighbours 1 W at 1.80 Å, 4 Sr at 2.59–3.28 Å
O ×1; neighbours 2 W at 1.98–2.17 Å, 3 Sr at 2.49–2.86 Å
O ×1; neighbours 1 W at 1.90 Å, 3 Sr at 2.48–2.58 Å
O ×1; neighbours 2 W at 2.05–2.18 Å, 1 Mg at 2.14 Å, 3 Sr at 2.47–3.03 Å
O ×1; neighbours 2 W at 2.01–2.13 Å, 2 Sr at 2.39–2.47 Å
O ×1; neighbours 1 W at 1.77 Å, 3 Sr at 2.46–2.86 Å
O ×1; neighbours 1 W at 1.79 Å, 3 Sr at 2.44–2.60 Å
O ×1; neighbours 1 W at 1.82 Å, 3 Sr at 2.45–2.76 Å
O ×1; neighbours 1 W at 1.91 Å, 3 Sr at 2.37–2.60 Å
O ×1; neighbours 1 W at 1.87 Å, 1 Mg at 2.21 Å, 2 Sr at 2.62–2.66 Å
O ×1; neighbours 2 W at 1.94–2.20 Å, 3 Sr at 2.63–2.93 Å
O ×1; neighbours 1 W at 1.95 Å, 1 Mg at 2.26 Å, 3 Sr at 2.55–2.72 Å
O ×1; neighbours 2 W at 1.99–2.16 Å, 4 Sr at 2.54–3.12 Å
O ×1; neighbours 1 W at 1.89 Å, 1 Mg at 2.05 Å, 3 Sr at 2.59–2.73 Å
O ×1; neighbours 2 W at 2.07–2.08 Å, 2 Sr at 2.33–2.54 Å
O ×1; neighbours 1 W at 1.98 Å, 1 Mg at 1.99 Å, 2 Sr at 2.40–2.43 Å
O ×1; neighbours 1 W at 1.82 Å, 1 Mg at 2.26 Å, 3 Sr at 2.70–2.99 Å
Volume 407.4 Å³ per formula unit, formation energy -2.808 eV/atom